## Polymorphs of LaGaS3 (calculated, ±0.8 kcal/mol)

A) P2_1/c, 113.6 Å³ per formula unit, relative energy 0.0 kcal/mol; a = 10.259 Å, b = 10.513 Å, c = 12.788 Å, β = 98.7 °
   La: 8 to 9 S at 2.81–3.45 Å
   Ga: 4 S at 2.23–2.31 Å
   S: 1 to 2 Ga at 2.23–2.31 Å, 2 to 4 La at 2.81–3.45 Å

B) Pna2_1, 114.4 Å³ per formula unit, relative energy 0.4 kcal/mol; a = 10.406 Å, b = 21.915 Å, c = 6.020 Å
   La: 8 S at 2.82–3.47 Å
   Ga: 4 S at 2.20–2.32 Å
   S: 1 to 2 Ga at 2.20–2.32 Å, 2 to 3 La at 2.82–3.47 Å